## Relaxed crystal structure (computed, ±1.2 kcal/mol per atom)

Ta2Co
Space group I4/mcm (No. 140), 12 atoms in the conventional cell
Cell: a = 6.096 Å, c = 4.967 Å
Ta ×8 at 0.6610 0.1610 0.5000; neighbours 4 Co at 2.60 Å, 11 Ta at 2.78–3.24 Å
Co ×4 at 0.0000 0.0000 0.2500; neighbours 2 Co at 2.48 Å, 8 Ta at 2.60 Å
Volume 46.2 Å³ per formula unit, formation energy -17 kcal/mol